# Crystal structure (calculated, machine-learned potential, ±5 kJ/mol per atom)

### Eu2HgGe
Space group Fm-3m (No. 225), 16 atoms in the conventional cell
Cell: a = 7.597 Å
Eu ×8 at 0.7500 0.7500 0.2500; neighbours 4 Ge at 3.29 Å, 4 Hg at 3.29 Å, 6 Eu at 3.80 Å
Hg ×4 at 0.5000 0.0000 0.5000; neighbours 8 Eu at 3.29 Å
Ge ×4 at 0.5000 0.0000 0.0000; neighbours 8 Eu at 3.29 Å
Volume 109.6 Å³ per formula unit, formation energy -259 kJ/mol
Same arrangement of atoms: Tm2RuZn, Yb2AgBi, Er2CdTl, LiSr2Pb

---

# Crystal structures (±1.2 kcal/mol per atom)

EuIr4In2Ge4
Space group I-42m (No. 121), 22 atoms in the conventional cell
Cell: a = 6.899 Å, c = 8.666 Å
Eu ×2 at 0.5000 0.5000 0.5000
In ×4 at 0.5000 0.0000 0.0000
Ge ×8 at 0.8166 0.1834 0.3064
Ir ×8 at 0.6575 0.6575 0.8982
Volume 206.2 Å³ per formula unit, formation energy -135 kcal/mol

---

EuIrGe2
Space group Cmcm (No. 63), 16 atoms in the conventional cell
Cell: a = 4.418 Å, b = 17.312 Å, c = 4.241 Å
Eu ×4 at 0.5000 0.1067 0.7500
Ge ×4 at 0.0000 0.0413 0.2500
Ge ×4 at 0.0000 0.2524 0.7500
Ir ×4 at 0.5000 0.3201 0.7500
Volume 81.1 Å³ per formula unit, formation energy -60 kcal/mol

---

Eu3Ir4Ge4
Space group I-43m (No. 217), 22 atoms in the conventional cell
Cell: a = 7.630 Å
Eu ×6 at 0.5000 0.0000 0.0000
Ge ×8 at 0.6887 0.3113 0.3113
Ir ×8 at 0.3683 0.6317 0.6317
Volume 222.1 Å³ per formula unit, formation energy -174 kcal/mol
Same arrangement of atoms: Ca3Ir4Si4, Sr3Ir4Ga4

---

KEuGe4O12
Space group P1 (No. 1), 18 atoms in the conventional cell
Cell: a = 5.109 Å, b = 6.036 Å, c = 8.006 Å, α = 93.16 °, β = 92.58 °, γ = 101.44 °
K ×1 at 0.1060 0.2050 0.4973
Eu ×1 at 0.3751 0.3756 0.9916
Ge ×1 at 0.8857 0.5836 0.3126
Ge ×1 at 0.9518 0.6452 0.7219
Ge ×1 at 0.5042 0.9185 0.6845
Ge ×1 at 0.4664 0.8783 0.2639
O ×1 at 0.7067 0.3539 0.1879
O ×1 at 0.2320 0.6133 0.2850
O ×1 at 0.2954 0.6468 0.6971
O ×1 at 0.8068 0.4218 0.8501
O ×1 at 0.3137 0.1089 0.1958
O ×1 at 0.8116 0.8486 0.2810
O ×1 at 0.8346 0.8971 0.7371
O ×1 at 0.3696 0.1161 0.7917
O ×1 at 0.0172 0.5933 0.9622
O ×1 at 0.8176 0.5212 0.5207
O ×1 at 0.5210 0.7819 0.0417
O ×1 at 0.4855 0.9918 0.4779
Volume 241.2 Å³ per formula unit, formation energy -710 kcal/mol

---

K4Eu2UGe4O16
Space group P-1 (No. 2), 27 atoms in the conventional cell
Cell: a = 6.929 Å, b = 6.930 Å, c = 9.856 Å, α = 98.61 °, β = 94.83 °, γ = 110.47 °
K ×2 at 0.7572 0.0397 0.6024
K ×2 at 0.8070 0.1635 0.9611
Eu ×2 at 0.7283 0.4799 0.4039
U ×1 at 0.5000 0.5000 0.0000
Ge ×2 at 0.2407 0.0349 0.7369
Ge ×2 at 0.8309 0.6244 0.7365
O ×2 at 0.3918 0.1676 0.8984
O ×2 at 0.1842 0.1896 0.6308
O ×2 at 0.3482 0.8728 0.6489
O ×2 at 0.9999 0.8913 0.7939
O ×2 at 0.6274 0.6208 0.6196
O ×2 at 0.9320 0.4748 0.6283
O ×2 at 0.7783 0.5405 0.8915
O ×2 at 0.6407 0.4311 0.1437
Volume 433.5 Å³ per formula unit, formation energy -1606 kcal/mol

---

KEuZrGeO6
Space group F-43m (No. 216), 40 atoms in the conventional cell
Cell: a = 7.824 Å
K ×4 at 0.0000 0.0000 0.0000
Eu ×4 at 0.0000 0.5000 0.0000
Zr ×4 at 0.2500 0.2500 0.2500
Ge ×4 at 0.7500 0.7500 0.7500
O ×24 at 0.9887 0.2500 0.2500
Volume 119.7 Å³ per formula unit, formation energy -647 kcal/mol
Same arrangement of atoms: NaEuTiSnO6, KCeEuWO6, NaSrTbNbO6, SrSmCrZrO6